Relaxed crystal structure (calculated, ±5 kJ/mol per atom)

ScAg2Zn
Space group Pm (No. 6), 4 atoms in the conventional cell
Cell: a = 3.022 Å, b = 4.409 Å, c = 5.557 Å, β = 103.33 °
Sc ×1 at 0.8469 0.5000 0.7819; neighbours 8 Ag at 2.75–3.88 Å, 2 Sc at 3.02 Å, 4 Zn at 3.13–3.24 Å
Zn ×1 at 0.1749 0.0000 0.4626; neighbours 7 Ag at 2.78–3.07 Å, 2 Zn at 3.02 Å, 4 Sc at 3.13–3.24 Å
Ag ×1 at 0.4341 0.0000 0.9800; neighbours 4 Ag at 2.72–3.02 Å, 3 Zn at 2.80–3.07 Å, 4 Sc at 2.87 Å
Ag ×1 at 0.5441 0.5000 0.2755; neighbours 4 Ag at 2.72–3.02 Å, 4 Sc at 2.75–3.88 Å, 4 Zn at 2.78–2.94 Å
Volume 72.0 Å³ per formula unit, formation energy -21 kJ/mol